## Crystal structures (calculated, ±0.05 eV per atom)

Mg6TiSi
Space group Amm2 (No. 38), 16 atoms in the conventional cell
Cell: a = 4.795 Å, b = 6.239 Å, c = 10.655 Å
Mg ×4 at 0.5000 0.2518 0.0819; neighbours 8 Mg at 2.99–3.14 Å, 2 Ti at 3.00–3.18 Å, 2 Si at 3.06 Å
Mg ×2 at 0.5000 0.5000 0.8334; neighbours 10 Mg at 2.98–3.11 Å, 2 Ti at 3.12 Å
Mg ×4 at 0.0000 0.2461 0.9140; neighbours 1 Si at 2.89 Å, 8 Mg at 2.99–3.17 Å, 2 Ti at 3.01 Å
Mg ×2 at 0.0000 0.5000 0.6676; neighbours 10 Mg at 2.98–3.11 Å, 2 Si at 3.12 Å
Ti ×2 at 0.5000 0.5000 0.3229; neighbours 2 Si at 2.81 Å, 10 Mg at 3.00–3.18 Å
Si ×2 at 0.0000 0.5000 0.1845; neighbours 2 Ti at 2.81 Å, 8 Mg at 2.89–3.12 Å
Volume 159.4 Å³ per formula unit, formation energy 0.61 eV per formula unit

---

GdZnSi
Space group P-6m2 (No. 187), 3 atoms in the conventional cell
Cell: a = 4.116 Å, c = 4.066 Å
Gd ×1 at 0.6667 0.3333 0.5000; neighbours 6 Zn at 3.13 Å, 6 Si at 3.13 Å, 8 Gd at 4.07–4.12 Å
Zn ×1 at 0.3333 0.6667 0.0000; neighbours 3 Si at 2.38 Å, 6 Gd at 3.13 Å
Si ×1 at 0.0000 0.0000 0.0000; neighbours 3 Zn at 2.38 Å, 6 Gd at 3.13 Å
Volume 59.6 Å³ per formula unit, formation energy -1.99 eV per formula unit

---

Tm3InS6
Space group Pnnm (No. 58), 40 atoms in the conventional cell
Cell: a = 13.253 Å, b = 16.257 Å, c = 3.780 Å
Tm ×4 at 0.0389 0.2759 0.0000; neighbours 8 S at 2.74–2.87 Å
Tm ×4 at 0.2515 0.1076 0.0000; neighbours 8 S at 2.71–3.06 Å
Tm ×4 at 0.3117 0.3544 0.5000; neighbours 7 S at 2.68–2.87 Å
In ×2 at 0.0000 0.0000 0.5000; neighbours 6 S at 2.57–2.59 Å
In ×2 at 0.5000 0.0000 0.0000; neighbours 6 S at 2.43–2.69 Å
S ×4 at 0.4038 0.0878 0.5000; neighbours 2 In at 2.69 Å, 3 Tm at 2.78–2.85 Å
S ×4 at 0.3062 0.4794 0.0000; neighbours 1 In at 2.59 Å, 4 Tm at 2.78–2.91 Å
S ×4 at 0.1124 0.3819 0.5000; neighbours 1 In at 2.43 Å, 3 Tm at 2.68–2.74 Å
S ×4 at 0.1825 0.2131 0.5000; neighbours 5 Tm at 2.71–2.87 Å
S ×4 at 0.3874 0.2533 0.0000; neighbours 5 Tm at 2.70–2.98 Å
S ×4 at 0.0203 0.1057 0.0000; neighbours 2 In at 2.57 Å, 3 Tm at 2.78–3.06 Å
Volume 203.6 Å³ per formula unit, formation energy -19.56 eV per formula unit